Li2IrGa polymorphs (computed, machine-learned potential, ±0.6 kcal/mol)

A) F-43m, 52.2 Å³ per formula unit, energy above the lowest 0.0 kcal/mol; a = 5.931 Å
   Li (0.250, 0.750, 0.250): 4 Li at 2.57 Å, 4 Ga at 2.57 Å, 6 Ir at 2.97 Å
   Li (0.000, 0.000, 0.000): 4 Li at 2.57 Å, 4 Ir at 2.57 Å, 6 Ga at 2.97 Å
   Ga (0.500, 0.500, 0.500): 10 Li at 2.57–2.97 Å, 4 Ir at 2.57 Å
   Ir (0.750, 0.250, 0.750): 10 Li at 2.57–2.97 Å, 4 Ga at 2.57 Å

B) Fm-3m, 49.3 Å³ per formula unit, energy above the lowest 20.9 kcal/mol; a = 5.821 Å
   Li (0.250, 0.250, 0.750): 4 Ga at 2.52 Å, 4 Ir at 2.52 Å, 6 Li at 2.91 Å
   Ga (0.500, 0.000, 0.000): 8 Li at 2.52 Å, 6 Ir at 2.91 Å
   Ir (0.000, 0.000, 0.000): 8 Li at 2.52 Å, 6 Ga at 2.91 Å

MnIr2Ga polymorphs

1) Fm-3m, 55.0 Å³ per formula unit, relative energy 0.0 kcal/mol
   Mn: 8 Ir at 2.61 Å, 6 Ga at 3.02 Å
   Ga: 8 Ir at 2.61 Å, 6 Mn at 3.02 Å
   Ir: 4 Mn at 2.61 Å, 4 Ga at 2.61 Å, 6 Ir at 3.02 Å
2) P4/mmm, 55.3 Å³ per formula unit, relative energy 2.6 kcal/mol
   Mn: 8 Ir at 2.64 Å, 2 Ga at 3.01 Å, 4 Mn at 3.03 Å
   Ga: 8 Ir at 2.60 Å, 2 Mn at 3.01 Å, 4 Ga at 3.03 Å
   Ir: 4 Ga at 2.60 Å, 4 Mn at 2.64 Å, 6 Ir at 2.94–3.08 Å

Ir2Ga9 polymorphs (±7 kJ/mol)

1) Pc, 178.6 Å³ per formula unit, relative energy 0.0 kJ/mol; a = 6.385 Å, b = 6.364 Å, c = 8.810 Å, β = 93.9 °
   Ga: 2 Ir at 2.44–2.63 Å, 6 to 10 Ga at 2.66–3.03 Å
   Ir: 9 Ga at 2.44–2.63 Å

2) P2_1/c, 178.6 Å³ per formula unit, relative energy 0.0 kJ/mol; a = 6.385 Å, b = 6.364 Å, c = 8.811 Å, β = 93.9 °
   Ga: 2 Ir at 2.44–2.63 Å, 6 to 10 Ga at 2.68–3.02 Å
   Ir: 9 Ga at 2.44–2.63 Å

Ir2Ge3Se3 polymorphs (±7 meV/atom)

A) R-3, 155.7 Å³ per formula unit, relative energy 0 meV/atom; a = 12.055 Å, c = 14.844 Å
   Ge: 2 Ir at 2.38–2.40 Å, 2 Se at 2.50–2.68 Å
   Ir: 3 Ge at 2.38–2.40 Å, 3 Se at 2.49–2.51 Å
   Se: 2 Ir at 2.49–2.51 Å, 2 Ge at 2.50–2.68 Å

B) R3, 160.9 Å³ per formula unit, relative energy 418 meV/atom; a = 12.214 Å, c = 14.945 Å
   Ge: 2 Ir at 2.42–2.52 Å, 1 to 2 Ge at 2.44–2.71 Å
   Ir: 3 Ge at 2.42–2.52 Å, 3 Se at 2.42–2.46 Å
   Se: 1 to 2 Se at 2.39–2.87 Å, 2 Ir at 2.42–2.46 Å

Isostructural G2Ir3Ge5, G = Pr, Nd, Sm, Tb and Dy, Ibam (No. 72) (±5 kJ/mol per atom)

compound: Pr2Ir3Ge5, Nd2Ir3Ge5, Sm2Ir3Ge5, Tb2Ir3Ge5, Dy2Ir3Ge5
a (Å): 10.176, 10.167, 10.152, 10.159, 10.163
b (Å): 11.836, 11.808, 11.764, 11.665, 11.644
c (Å): 6.022, 6.007, 5.980, 5.949, 5.940
volume per formula unit (Å³): 181.3, 180.3, 178.5, 176.2, 175.7
G–Ge distance (Å): 2.98, 2.97, 2.95, 2.94, 2.93
formation energy from the elements (kJ/mol): -796, -791, -777, -750, -746

Isostructural TIrGe, T = Sm, Gd, Tb, Dy, Ho, Er, Tm and Lu, Pnma (No. 62) (±0.05 eV/atom)

- SmIrGe: a 7.038 Å, b 4.327 Å, c 7.472 Å, T–Ge distance 3.02 Å, energy of formation −0.940 eV/atom
- GdIrGe: a 6.929 Å, b 4.289 Å, c 7.555 Å, T–Ge distance 2.98 Å, energy of formation −0.947 eV/atom
- TbIrGe: a 6.878 Å, b 4.269 Å, c 7.544 Å, T–Ge distance 2.96 Å, energy of formation −0.979 eV/atom
- DyIrGe: a 6.835 Å, b 4.251 Å, c 7.541 Å, T–Ge distance 2.95 Å, energy of formation −1.001 eV/atom
- HoIrGe: a 6.796 Å, b 4.237 Å, c 7.542 Å, T–Ge distance 2.93 Å, energy of formation −1.013 eV/atom
- ErIrGe: a 6.763 Å, b 4.223 Å, c 7.542 Å, T–Ge distance 2.92 Å, energy of formation −1.020 eV/atom
- TmIrGe: a 6.729 Å, b 4.210 Å, c 7.545 Å, T–Ge distance 2.91 Å, energy of formation −1.016 eV/atom
- LuIrGe: a 6.658 Å, b 4.186 Å, c 7.545 Å, T–Ge distance 2.88 Å, energy of formation −1.012 eV/atom